# Crystal structures (calculated, machine-learned potential, ±0.03 eV per atom)

LiMgCoF6
Space group P4_2nm (No. 102), 18 atoms in the conventional cell
Cell: a = 4.574 Å, c = 9.004 Å
Li ×2 at 0.5000 0.5000 0.1685; neighbours 6 F at 1.98–2.05 Å
Mg ×2 at 0.5000 0.5000 0.8342; neighbours 6 F at 1.96–1.99 Å
Co ×2 at 0.5000 0.5000 0.4998; neighbours 6 F at 1.89–1.92 Å
F ×4 at 0.1935 0.8065 0.1622; neighbours 1 Co at 1.92 Å, 1 Li at 1.98 Å, 1 Mg at 1.99 Å
F ×4 at 0.8022 0.1978 0.8403; neighbours 1 Co at 1.92 Å, 1 Mg at 1.96 Å, 1 Li at 2.01 Å
F ×4 at 0.2081 0.7919 0.4963; neighbours 1 Co at 1.89 Å, 1 Mg at 1.99 Å, 1 Li at 2.05 Å
Volume 94.2 Å³ per formula unit, formation energy −26.41 eV per formula unit
Same arrangement of atoms: LiMnVF6, GaTiTaO6, AlTiTaO6, LiCoNiF6

Na3Li3Co2F12
Space group Ia-3d (No. 230), 160 atoms in the conventional cell
Cell: a = 12.039 Å
Na ×24 at 0.7500 0.8750 0.0000; neighbours 8 F at 2.34–2.48 Å
Li ×24 at 0.5000 0.7500 0.8750; neighbours 4 F at 1.82 Å
Co ×16 at 0.7500 0.7500 0.7500; neighbours 6 F at 1.84 Å
F ×96 at 0.1080 0.7029 0.7204; neighbours 1 Li at 1.82 Å, 1 Co at 1.84 Å, 2 Na at 2.34–2.48 Å
Volume 218.1 Å³ per formula unit, formation energy −54.82 eV per formula unit
Same arrangement of atoms: Na3Li3In2F12, Mn3Al2Si3O12, Nd3Sc2Fe3O12, Mg3Al2Si3O12